## Isostructural Be3Mn4Si3TO12, T = S, Se and Te, P-43n (No. 218) (computed, from a machine-learned potential, ±0.03 eV/atom)

| compound | a (Å) | T–Mn distance (Å) | formation energy (eV/atom) |
| --- | --- | --- | --- |
| Be3Mn4Si3SO12 | 8.265 | 2.45 | -2.767 |
| Be3Mn4Si3SeO12 | 8.319 | 2.56 | -2.754 |
| Be3Mn4Si3TeO12 | 8.404 | 2.73 | -2.720 |